Relaxed crystal structures (calculated, from a machine-learned potential, ±0.03 eV per atom)

LiFeSiO4
Space group P6_1 (No. 169), 168 atoms in the conventional cell
Cell: a = 9.771 Å, c = 24.105 Å
Li ×6 at 0.9303 0.8982 0.5182; neighbours 3 O at 1.89–2.03 Å
Li ×6 at 0.5955 0.5621 0.8679; neighbours 4 O at 1.95–2.25 Å
Li ×6 at 0.4519 0.3982 0.0280; neighbours 4 O at 1.97–2.14 Å
Li ×6 at 0.4732 0.4187 0.6791; neighbours 4 O at 1.86–2.23 Å
Fe ×6 at 0.8238 0.7318 0.1036; neighbours 4 O at 1.85–1.90 Å
Fe ×6 at 0.7473 0.6708 0.7503; neighbours 4 O at 1.86–1.89 Å
Fe ×6 at 0.7427 0.6193 0.4256; neighbours 4 O at 1.82–1.91 Å
Fe ×6 at 0.6762 0.3669 0.5888; neighbours 4 O at 1.84–1.87 Å
Si ×6 at 0.7901 0.7043 0.6212; neighbours 4 O at 1.61–1.64 Å
Si ×6 at 0.7416 0.6644 0.2990; neighbours 4 O at 1.61–1.64 Å
Si ×6 at 0.7632 0.6298 0.9756; neighbours 4 O at 1.61–1.64 Å
Si ×6 at 0.6421 0.3704 0.1326; neighbours 4 O at 1.62 Å
O ×6 at 0.7522 0.7295 0.9234; neighbours 1 Si at 1.63 Å, 1 Fe at 1.88 Å, 1 Li at 2.07 Å
O ×6 at 0.9163 0.8233 0.3042; neighbours 1 Si at 1.64 Å, 1 Li at 1.89 Å, 1 Fe at 1.90 Å
O ×6 at 0.6829 0.6613 0.6770; neighbours 1 Si at 1.62 Å, 1 Fe at 1.86 Å, 1 Li at 2.23 Å
O ×6 at 0.9599 0.8309 0.7586; neighbours 1 Si at 1.63 Å, 1 Fe at 1.89 Å, 1 Li at 1.98 Å
O ×6 at 0.7511 0.7118 0.0317; neighbours 1 Si at 1.61 Å, 1 Fe at 1.85 Å
O ×6 at 0.6551 0.6368 0.3591; neighbours 1 Si at 1.63 Å, 1 Fe at 1.86 Å, 1 Li at 2.25 Å
O ×6 at 0.9626 0.7298 0.6406; neighbours 1 Si at 1.64 Å, 1 Fe at 1.91 Å, 2 Li at 2.03–2.14 Å
O ×6 at 0.6720 0.5480 0.1401; neighbours 1 Si at 1.62 Å, 1 Li at 1.86 Å, 1 Fe at 1.88 Å
O ×6 at 0.6951 0.5644 0.5769; neighbours 1 Si at 1.61 Å, 1 Fe at 1.87 Å, 1 Li at 2.03 Å
O ×6 at 0.9447 0.6375 0.4188; neighbours 1 Si at 1.63 Å, 1 Fe at 1.90 Å, 1 Li at 2.07 Å
O ×6 at 0.9282 0.6244 0.9707; neighbours 1 Si at 1.64 Å, 1 Fe at 1.86 Å, 1 Li at 1.95 Å
O ×6 at 0.6164 0.4487 0.9714; neighbours 1 Si at 1.63 Å, 1 Fe at 1.87 Å, 1 Li at 1.97 Å
O ×6 at 0.7738 0.5199 0.2882; neighbours 1 Si at 1.61 Å, 1 Fe at 1.84 Å, 1 Li at 2.15 Å
O ×6 at 0.6072 0.4204 0.4498; neighbours 1 Si at 1.62 Å, 1 Fe at 1.82 Å
O ×6 at 0.7649 0.4892 0.7513; neighbours 1 Si at 1.63 Å, 1 Fe at 1.87 Å, 1 Li at 2.08 Å
O ×6 at 0.6923 0.4225 0.8566; neighbours 1 Si at 1.63 Å, 1 Fe at 1.85 Å, 1 Li at 2.03 Å
Volume 83.0 Å³ per formula unit, formation energy -17.03 eV per formula unit

Li2FeSi4O10
Space group P2_1/m (No. 11), 68 atoms in the conventional cell
Cell: a = 10.824 Å, b = 7.556 Å, c = 11.035 Å, β = 111.11 °
Li ×2 at 0.4253 0.2500 0.1218; neighbours 4 O at 2.00–2.14 Å
Li ×2 at 0.1161 0.2500 0.0466; neighbours 5 O at 2.04–2.29 Å
Li ×2 at 0.8621 0.2500 0.3466; neighbours 4 O at 2.21–2.27 Å
Li ×2 at 0.4516 0.2500 0.4127; neighbours 4 O at 2.09 Å
Fe ×4 at 0.2933 0.0170 0.2265; neighbours 4 O at 1.95–1.99 Å
Si ×4 at 0.7179 0.0479 0.0729; neighbours 4 O at 1.58–1.64 Å
Si ×4 at 0.6080 0.9559 0.2826; neighbours 4 O at 1.58–1.66 Å
Si ×4 at 0.0025 0.5496 0.2172; neighbours 4 O at 1.58–1.64 Å
Si ×4 at 0.8022 0.5529 0.5374; neighbours 4 O at 1.59–1.65 Å
O ×2 at 0.6699 0.2500 0.0346; neighbours 2 Si at 1.62 Å
O ×4 at 0.8652 0.0609 0.1873; neighbours 2 Si at 1.63 Å, 1 Li at 2.27 Å
O ×2 at 0.9615 0.7500 0.1592; neighbours 2 Si at 1.64 Å, 1 Li at 2.12 Å
O ×4 at 0.6211 0.5347 0.1412; neighbours 2 Si at 1.62 Å
O ×4 at 0.2854 0.0669 0.0475; neighbours 1 Si at 1.58 Å, 1 Fe at 1.98 Å, 2 Li at 2.00–2.29 Å
O ×2 at 0.5952 0.7500 0.3188; neighbours 2 Si at 1.62 Å
O ×4 at 0.4858 0.0701 0.2830; neighbours 1 Si at 1.58 Å, 1 Fe at 1.99 Å, 2 Li at 2.10–2.14 Å
O ×4 at 0.0988 0.0408 0.1561; neighbours 1 Si at 1.58 Å, 1 Fe at 1.97 Å, 1 Li at 2.04 Å
O ×4 at 0.7494 0.4688 0.3896; neighbours 2 Si at 1.65 Å, 1 Li at 2.21 Å
O ×2 at 0.8622 0.7500 0.5327; neighbours 2 Si at 1.63 Å
O ×4 at 0.9301 0.0620 0.6249; neighbours 2 Si at 1.62 Å
O ×4 at 0.3153 0.0519 0.4085; neighbours 1 Si at 1.59 Å, 1 Fe at 1.95 Å, 1 Li at 2.09 Å
Volume 210.5 Å³ per formula unit, formation energy -47.48 eV per formula unit

LiFe2SiO4
Space group Pm (No. 6), 16 atoms in the conventional cell
Cell: a = 5.021 Å, b = 5.971 Å, c = 5.662 Å, β = 96.46 °
Li ×1 at 0.4928 0.5000 0.3453; neighbours 4 O at 1.86–1.94 Å
Li ×1 at 0.0190 0.0000 0.6393; neighbours 4 O at 1.97–2.05 Å
Fe ×2 at 0.5683 0.7269 0.8618; neighbours 4 O at 2.00–2.15 Å, 1 Fe at 2.41 Å
Fe ×2 at 0.9796 0.7265 0.1261; neighbours 4 O at 2.02–2.12 Å, 1 Fe at 2.41 Å
Si ×1 at 0.0274 0.5000 0.6650; neighbours 4 O at 1.62–1.65 Å
Si ×1 at 0.4830 0.0000 0.3453; neighbours 4 O at 1.63 Å
O ×2 at 0.1381 0.7253 0.8130; neighbours 1 Si at 1.65 Å, 1 Li at 1.97 Å, 2 Fe at 2.02–2.15 Å
O ×2 at 0.5840 0.7780 0.2119; neighbours 1 Si at 1.63 Å, 1 Li at 1.90 Å, 2 Fe at 2.00–2.12 Å
O ×1 at 0.6999 0.5000 0.6385; neighbours 1 Si at 1.63 Å, 1 Li at 1.86 Å, 2 Fe at 2.01 Å
O ×1 at 0.1552 0.0000 0.3182; neighbours 1 Si at 1.64 Å, 1 Li at 2.01 Å, 2 Fe at 2.10 Å
O ×1 at 0.1178 0.5000 0.3995; neighbours 1 Si at 1.62 Å, 1 Li at 1.94 Å, 2 Fe at 2.11 Å
O ×1 at 0.6090 0.0000 0.6233; neighbours 1 Si at 1.63 Å, 1 Li at 2.05 Å, 2 Fe at 2.14 Å
Volume 84.3 Å³ per formula unit, formation energy -16.42 eV per formula unit

Li3Fe2Si2O8
Space group Pc (No. 7), 30 atoms in the conventional cell
Cell: a = 4.920 Å, b = 6.407 Å, c = 10.521 Å, β = 90.80 °
Li ×2 at 0.2624 0.0062 0.0819; neighbours 4 O at 1.98–2.12 Å
Li ×2 at 0.7648 0.7571 0.1538; neighbours 4 O at 1.84–1.99 Å
Li ×2 at 0.2557 0.2479 0.3409; neighbours 4 O at 1.94–2.05 Å
Fe ×2 at 0.7658 0.2627 0.1712; neighbours 4 O at 1.92–2.04 Å
Fe ×2 at 0.2598 0.7306 0.3350; neighbours 4 O at 1.87–1.93 Å
Si ×2 at 0.2459 0.5009 0.0874; neighbours 4 O at 1.60–1.66 Å
Si ×2 at 0.7646 0.9923 0.4128; neighbours 4 O at 1.60–1.66 Å
O ×2 at 0.8620 0.0126 0.0607; neighbours 1 Si at 1.62 Å, 2 Li at 1.97 Å, 1 Fe at 2.04 Å
O ×2 at 0.9225 0.5113 0.1025; neighbours 1 Si at 1.60 Å, 1 Li at 1.84 Å, 1 Fe at 1.92 Å
O ×2 at 0.3683 0.7124 0.1601; neighbours 1 Si at 1.66 Å, 1 Fe at 1.93 Å, 2 Li at 1.97–2.12 Å
O ×2 at 0.3544 0.2879 0.1580; neighbours 1 Si at 1.64 Å, 2 Li at 2.01–2.02 Å, 1 Fe at 2.03 Å
O ×2 at 0.8871 0.7935 0.3338; neighbours 1 Si at 1.64 Å, 1 Fe at 1.88 Å, 1 Li at 1.99 Å
O ×2 at 0.8662 0.2009 0.3445; neighbours 1 Si at 1.60 Å, 1 Fe at 1.92 Å, 1 Li at 1.94 Å
O ×2 at 0.4279 0.9755 0.4050; neighbours 1 Si at 1.66 Å, 1 Fe at 1.92 Å, 2 Li at 2.05 Å
O ×2 at 0.3309 0.4988 0.4381; neighbours 1 Si at 1.63 Å, 1 Fe at 1.87 Å, 1 Li at 1.94 Å
Volume 165.8 Å³ per formula unit, formation energy -36.93 eV per formula unit

Li2FeSi2O6
Space group P2_1 (No. 4), 66 atoms in the conventional cell
Cell: a = 7.058 Å, b = 9.865 Å, c = 10.074 Å, β = 91.39 °
Li ×2 at 0.5405 0.5186 0.6922; neighbours 4 O at 1.89–2.46 Å
Li ×2 at 0.3283 0.3310 0.7206; neighbours 5 O at 1.92–2.47 Å
Li ×2 at 0.7062 0.5507 0.9439; neighbours 4 O at 1.99–2.16 Å
Li ×2 at 0.2879 0.4993 0.9460; neighbours 4 O at 1.86–2.48 Å
Li ×2 at 0.2268 0.9855 0.5403; neighbours 3 O at 1.93–2.11 Å
Li ×2 at 0.7816 0.9524 0.5486; neighbours 4 O at 1.93–2.04 Å
Fe ×2 at 0.0121 0.0105 0.7881; neighbours 5 O at 2.01–2.32 Å
Fe ×2 at 0.7521 0.7502 0.7386; neighbours 6 O at 2.02–2.18 Å
Fe ×2 at 0.2835 0.7439 0.7507; neighbours 5 O at 1.93–2.34 Å
Si ×2 at 0.0097 0.4662 0.7690; neighbours 4 O at 1.59–1.65 Å
Si ×2 at 0.4963 0.0335 0.7493; neighbours 4 O at 1.60–1.65 Å
Si ×2 at 0.9796 0.2610 0.9945; neighbours 4 O at 1.60–1.63 Å
Si ×2 at 0.5291 0.2450 0.9648; neighbours 4 O at 1.59–1.66 Å
Si ×2 at 0.0187 0.7370 0.4485; neighbours 4 O at 1.58–1.65 Å
Si ×2 at 0.4670 0.7609 0.4762; neighbours 4 O at 1.59–1.65 Å
O ×2 at 0.7017 0.9663 0.7382; neighbours 1 Si at 1.60 Å, 1 Li at 2.01 Å, 2 Fe at 2.16–2.28 Å
O ×2 at 0.8053 0.5328 0.7511; neighbours 1 Si at 1.59 Å, 2 Li at 1.95–2.09 Å, 1 Fe at 2.18 Å
O ×2 at 0.3095 0.9410 0.7224; neighbours 1 Si at 1.62 Å, 1 Li at 1.96 Å, 2 Fe at 1.97–2.32 Å
O ×2 at 0.1960 0.5590 0.7617; neighbours 1 Si at 1.60 Å, 1 Fe at 1.93 Å, 2 Li at 2.04–2.47 Å
O ×2 at 0.4719 0.0967 0.8981; neighbours 2 Si at 1.64–1.66 Å, 2 Li at 2.10–2.48 Å
O ×2 at 0.0387 0.4002 0.9184; neighbours 2 Si at 1.63–1.65 Å, 1 Li at 2.03 Å
O ×2 at 0.9996 0.8035 0.8508; neighbours 1 Si at 1.62 Å, 3 Fe at 2.12–2.34 Å
O ×2 at 0.5387 0.7248 0.8846; neighbours 1 Si at 1.61 Å, 2 Fe at 2.15–2.23 Å, 1 Li at 2.16 Å
O ×2 at 0.4624 0.3746 0.8831; neighbours 1 Si at 1.59 Å, 3 Li at 1.86–2.46 Å
O ×2 at 0.0886 0.1299 0.9413; neighbours 1 Si at 1.60 Å, 1 Li at 1.99 Å, 1 Fe at 2.01 Å
O ×2 at 0.7580 0.2315 0.9632; neighbours 2 Si at 1.61 Å
O ×2 at 0.5349 0.6603 0.3555; neighbours 2 Si at 1.65 Å, 1 Li at 2.10 Å
O ×2 at 0.9430 0.8344 0.3251; neighbours 2 Si at 1.65 Å, 1 Li at 1.96 Å
O ×2 at 0.0871 0.2814 0.4220; neighbours 1 Si at 1.58 Å, 1 Li at 1.94 Å, 1 Fe at 2.02 Å
O ×2 at 0.4886 0.1962 0.3809; neighbours 1 Si at 1.60 Å, 1 Li at 1.91 Å, 2 Fe at 2.13–2.16 Å
O ×2 at 0.5599 0.9035 0.4424; neighbours 1 Si at 1.59 Å, 3 Li at 1.89–1.97 Å
O ×2 at 0.9986 0.5802 0.4073; neighbours 1 Si at 1.61 Å, 2 Li at 1.93–2.04 Å, 1 Fe at 2.08 Å
O ×2 at 0.2386 0.7860 0.4654; neighbours 2 Si at 1.63 Å, 1 Li at 2.11 Å
Volume 116.9 Å³ per formula unit, formation energy -29.02 eV per formula unit

Li5Fe4Si6O20
Space group P1 (No. 1), 35 atoms in the conventional cell
Cell: a = 5.316 Å, b = 5.325 Å, c = 16.615 Å, α = 90.37 °, β = 94.15 °, γ = 118.73 °
Li ×1 at 0.6403 0.4536 0.7762; neighbours 4 O at 2.02–2.15 Å
Li ×1 at 0.4982 0.3345 0.4449; neighbours 4 O at 1.87–2.03 Å
Li ×1 at 0.4839 0.6659 0.5531; neighbours 4 O at 1.92–2.00 Å
Li ×1 at 0.4051 0.5651 0.2476; neighbours 4 O at 1.98–2.36 Å
Li ×1 at 0.5040 0.8420 0.0483; neighbours 4 O at 1.86–2.12 Å
Fe ×1 at 0.1718 0.9995 0.5778; neighbours 5 O at 1.88–2.10 Å
Fe ×1 at 0.1938 0.1781 0.0805; neighbours 5 O at 1.92–2.10 Å
Fe ×1 at 0.8243 0.8200 0.9152; neighbours 5 O at 1.89–2.22 Å
Fe ×1 at 0.7967 0.0031 0.4141; neighbours 5 O at 1.94–2.37 Å
Si ×1 at 0.0044 0.1386 0.7492; neighbours 4 O at 1.59–1.66 Å
Si ×1 at 0.8380 0.3303 0.6011; neighbours 4 O at 1.61–1.65 Å
Si ×1 at 0.1680 0.4694 0.9007; neighbours 4 O at 1.60–1.64 Å
Si ×1 at 0.8534 0.5173 0.0971; neighbours 4 O at 1.61–1.64 Å
Si ×1 at 0.1465 0.6779 0.4034; neighbours 4 O at 1.60–1.66 Å
Si ×1 at 0.9966 0.8605 0.2493; neighbours 4 O at 1.58–1.65 Å
O ×1 at 0.1890 0.0752 0.6891; neighbours 1 Si at 1.59 Å, 1 Fe at 1.88 Å
O ×1 at 0.1878 0.1313 0.1968; neighbours 1 Si at 1.62 Å, 1 Fe at 1.95 Å, 1 Li at 2.16 Å
O ×1 at 0.8236 0.2785 0.6990; neighbours 2 Si at 1.65 Å, 1 Li at 2.12 Å
O ×1 at 0.8863 0.5094 0.8900; neighbours 1 Si at 1.61 Å, 1 Fe at 1.89 Å, 1 Li at 2.15 Å
O ×1 at 0.8343 0.0517 0.5570; neighbours 1 Si at 1.64 Å, 2 Fe at 1.95–2.37 Å, 1 Li at 2.00 Å
O ×1 at 0.1038 0.1949 0.9559; neighbours 1 Si at 1.64 Å, 2 Fe at 1.91–2.10 Å
O ×1 at 0.5485 0.3395 0.5674; neighbours 1 Si at 1.62 Å, 2 Li at 1.94–2.03 Å, 1 Fe at 1.97 Å
O ×1 at 0.5683 0.2235 0.0662; neighbours 1 Si at 1.61 Å, 1 Li at 1.91 Å, 1 Fe at 1.92 Å
O ×1 at 0.8487 0.3898 0.4107; neighbours 1 Si at 1.60 Å, 1 Li at 1.87 Å, 1 Fe at 1.94 Å
O ×1 at 0.2425 0.3913 0.8129; neighbours 2 Si at 1.64 Å, 1 Li at 2.11 Å
O ×1 at 0.8019 0.5790 0.1883; neighbours 2 Si at 1.62–1.64 Å, 1 Li at 2.36 Å
O ×1 at 0.1261 0.6218 0.5851; neighbours 1 Si at 1.61 Å, 1 Fe at 1.91 Å, 1 Li at 1.92 Å
O ×1 at 0.4526 0.7457 0.9383; neighbours 1 Si at 1.60 Å, 1 Li at 1.86 Å, 1 Fe at 1.89 Å
O ×1 at 0.4247 0.6484 0.4362; neighbours 1 Si at 1.62 Å, 2 Li at 1.89–1.94 Å, 1 Fe at 2.03 Å
O ×1 at 0.8768 0.7935 0.0479; neighbours 1 Si at 1.64 Å, 2 Fe at 1.97–2.22 Å, 1 Li at 2.12 Å
O ×1 at 0.1490 0.9519 0.4514; neighbours 1 Si at 1.65 Å, 1 Li at 2.00 Å, 2 Fe at 2.07–2.10 Å
O ×1 at 0.1591 0.5193 0.0935; neighbours 1 Si at 1.63 Å, 1 Fe at 1.92 Å, 1 Li at 2.02 Å
O ×1 at 0.1968 0.7649 0.3081; neighbours 2 Si at 1.65 Å, 1 Li at 2.16 Å
O ×1 at 0.7959 0.8768 0.8002; neighbours 1 Si at 1.60 Å, 1 Fe at 1.94 Å, 1 Li at 2.02 Å
O ×1 at 0.7663 0.8857 0.2993; neighbours 1 Si at 1.58 Å, 1 Fe at 1.97 Å, 1 Li at 1.98 Å
Volume 411.0 Å³ per formula unit, formation energy -90.21 eV per formula unit

LiFeSiO4
Space group P6_3 (No. 173), 42 atoms in the conventional cell
Cell: a = 8.590 Å, c = 8.016 Å
Li ×2 at 0.6667 0.3333 0.4961; neighbours 6 O at 1.99–2.43 Å
Li ×2 at 0.6667 0.3333 0.1176; neighbours 3 O at 2.17 Å
Li ×2 at 0.0000 0.0000 0.2122; neighbours 3 O at 1.83 Å
Fe ×6 at 0.6861 0.6389 0.7697; neighbours 4 O at 1.86–1.89 Å
Si ×6 at 0.6900 0.6470 0.3822; neighbours 4 O at 1.63 Å
O ×6 at 0.8777 0.7652 0.2816; neighbours 1 Si at 1.63 Å, 1 Li at 1.83 Å, 1 Fe at 1.89 Å
O ×6 at 0.7352 0.5840 0.5586; neighbours 1 Si at 1.63 Å, 1 Fe at 1.86 Å, 1 Li at 1.99 Å
O ×6 at 0.5625 0.4602 0.2824; neighbours 1 Si at 1.63 Å, 1 Fe at 1.87 Å, 2 Li at 2.17–2.43 Å
O ×6 at 0.8267 0.5860 0.9108; neighbours 1 Si at 1.63 Å, 1 Fe at 1.87 Å
Volume 85.4 Å³ per formula unit, formation energy -17.04 eV per formula unit

LiFeSiO4
Space group Pna2_1 (No. 33), 28 atoms in the conventional cell
Cell: a = 10.184 Å, b = 4.977 Å, c = 6.586 Å
Li ×4 at 0.6569 0.1758 0.7878; neighbours 4 O at 1.97–2.01 Å
Fe ×4 at 0.6599 0.1752 0.2862; neighbours 4 O at 1.87 Å
Si ×4 at 0.5900 0.6747 0.5370; neighbours 4 O at 1.62 Å
O ×4 at 0.5637 0.2444 0.0488; neighbours 1 Si at 1.62 Å, 1 Fe at 1.88 Å, 1 Li at 1.99 Å
O ×4 at 0.6108 0.3506 0.5256; neighbours 1 Si at 1.63 Å, 1 Fe at 1.87 Å, 1 Li at 1.99 Å
O ×4 at 0.6587 0.8053 0.3365; neighbours 1 Si at 1.63 Å, 1 Fe at 1.87 Å, 1 Li at 2.01 Å
O ×4 at 0.6671 0.7872 0.7363; neighbours 1 Si at 1.63 Å, 1 Fe at 1.88 Å, 1 Li at 1.97 Å
Volume 83.5 Å³ per formula unit, formation energy -17.30 eV per formula unit